# Crystal structures (computed, machine-learned potential, ±5 kJ/mol per atom)

MgH12GeO6F6
Space group P2_1/c (No. 14), 52 atoms in the conventional cell
Cell: a = 6.523 Å, b = 9.460 Å, c = 8.477 Å, β = 99.90 °
Mg ×2 at 0.0000 0.0000 0.5000; neighbours 6 O at 2.04–2.06 Å
Ge ×2 at 0.5000 0.0000 0.0000; neighbours 6 F at 1.79 Å
H ×4 at 0.2688 0.7825 0.5190; neighbours 1 O at 0.97 Å
H ×4 at 0.3791 0.8997 0.6317; neighbours 1 O at 0.97 Å
H ×4 at 0.2427 0.2334 0.5302; neighbours 1 O at 0.97 Å
H ×4 at 0.2366 0.1774 0.7022; neighbours 1 O at 0.97 Å
H ×4 at 0.0424 0.9276 0.8150; neighbours 1 O at 0.97 Å
H ×4 at 0.8082 0.9648 0.7574; neighbours 1 O at 0.97 Å
O ×4 at 0.2693 0.8829 0.5414; neighbours 2 H at 0.97 Å, 1 Mg at 2.06 Å
O ×4 at 0.1651 0.1746 0.5924; neighbours 2 H at 0.97 Å, 1 Mg at 2.05 Å
O ×4 at 0.9411 0.9548 0.7229; neighbours 2 H at 0.97 Å, 1 Mg at 2.04 Å
F ×4 at 0.5557 0.9445 0.8099; neighbours 1 Ge at 1.79 Å
F ×4 at 0.2634 0.9002 0.9663; neighbours 1 Ge at 1.79 Å
F ×4 at 0.3641 0.1517 0.9080; neighbours 1 Ge at 1.79 Å
Volume 257.7 Å³ per formula unit, formation energy -4426 kJ/mol

BaC4N6
Space group P1 (No. 1), 44 atoms in the conventional cell
Cell: a = 4.910 Å, b = 9.883 Å, c = 15.847 Å, α = 86.72 °, β = 85.15 °, γ = 87.41 °
Ba ×1 at 0.9666 0.6419 0.7338; neighbours 8 N at 2.72–3.66 Å
Ba ×1 at 0.7231 0.8717 0.2299; neighbours 7 N at 2.74–2.96 Å
Ba ×1 at 0.4555 0.1329 0.7672; neighbours 10 N at 2.75–3.60 Å
Ba ×1 at 0.0645 0.3628 0.2548; neighbours 10 N at 2.77–3.67 Å
C ×1 at 0.4476 0.7152 0.4497; neighbours 1 C at 1.21 Å, 1 N at 1.36 Å
C ×1 at 0.5167 0.1842 0.3435; neighbours 2 N at 1.19–1.28 Å
C ×1 at 0.3831 0.2648 0.4722; neighbours 1 C at 1.21 Å, 1 N at 1.36 Å
C ×1 at 0.3790 0.7480 0.5209; neighbours 1 C at 1.21 Å, 1 N at 1.36 Å
C ×1 at 0.8738 0.3103 0.8373; neighbours 2 N at 1.19–1.28 Å
C ×1 at 0.4281 0.8281 0.6507; neighbours 2 N at 1.19–1.28 Å
C ×1 at 0.5332 0.5817 0.3365; neighbours 2 N at 1.18–1.28 Å
C ×1 at 0.2658 0.6830 0.1442; neighbours 2 N at 1.19–1.27 Å
C ×1 at 0.9581 0.1979 0.0342; neighbours 1 C at 1.21 Å, 1 N at 1.36 Å
C ×1 at 0.4915 0.4313 0.6534; neighbours 2 N at 1.19–1.28 Å
C ×1 at 0.5777 0.7500 0.0294; neighbours 1 C at 1.21 Å, 1 N at 1.35 Å
C ×1 at 0.1535 0.0863 0.1462; neighbours 2 N at 1.19–1.28 Å
C ×1 at 0.4302 0.3005 0.5410; neighbours 1 C at 1.21 Å, 1 N at 1.36 Å
C ×1 at 0.8399 0.2240 0.9709; neighbours 1 C at 1.21 Å, 1 N at 1.36 Å
C ×1 at 0.7047 0.7736 0.9617; neighbours 1 C at 1.21 Å, 1 N at 1.36 Å
C ×1 at 0.9034 0.9051 0.8523; neighbours 2 N at 1.19–1.28 Å
N ×1 at 0.8295 0.7878 0.8819; neighbours 2 C at 1.28–1.36 Å, 1 Ba at 2.84 Å
N ×1 at 0.2397 0.5147 0.9651; neighbours 1 N at 1.10 Å
N ×1 at 0.0758 0.6391 0.1872; neighbours 1 C at 1.19 Å, 2 Ba at 2.88 Å
N ×1 at 0.6755 0.1453 0.2884; neighbours 1 C at 1.19 Å, 3 Ba at 2.90–3.67 Å
N ×1 at 0.4876 0.7335 0.1119; neighbours 2 C at 1.27–1.35 Å, 1 Ba at 2.74 Å
N ×1 at 0.3225 0.2320 0.3939; neighbours 2 C at 1.28–1.36 Å, 1 Ba at 2.85 Å
N ×1 at 0.2737 0.7800 0.5996; neighbours 2 C at 1.28–1.36 Å, 1 Ba at 2.82 Å
N ×1 at 0.0697 0.0910 0.6291; neighbours 1 N at 1.10 Å, 2 Ba at 3.07–3.60 Å
N ×1 at 0.0620 0.1968 0.1111; neighbours 2 C at 1.28–1.36 Å, 1 Ba at 2.88 Å
N ×1 at 0.7177 0.2560 0.8979; neighbours 2 C at 1.28–1.36 Å, 1 Ba at 2.88 Å
N ×1 at 0.9694 0.9204 0.3891; neighbours 1 N at 1.10 Å, 1 Ba at 2.96 Å
N ×1 at 0.5024 0.5300 0.6922; neighbours 1 C at 1.19 Å, 2 Ba at 2.72–2.85 Å
N ×1 at 0.8756 0.0850 0.6002; neighbours 1 N at 1.10 Å, 1 Ba at 3.26 Å
N ×1 at 0.4787 0.3150 0.6232; neighbours 2 C at 1.28–1.36 Å, 1 Ba at 2.82 Å
N ×1 at 0.5189 0.7005 0.3657; neighbours 2 C at 1.28–1.36 Å, 1 Ba at 2.81 Å
N ×1 at 0.9754 0.0064 0.8150; neighbours 1 C at 1.19 Å, 2 Ba at 2.75–2.93 Å
N ×1 at 0.5538 0.4796 0.3003; neighbours 1 C at 1.18 Å, 2 Ba at 2.77–2.87 Å
N ×1 at 0.2295 0.5490 0.8983; neighbours 1 N at 1.10 Å, 1 Ba at 3.08 Å
N ×1 at 0.7064 0.4547 0.0821; neighbours 1 N at 1.10 Å, 1 Ba at 3.43 Å
N ×1 at 0.2306 0.9920 0.1889; neighbours 1 C at 1.19 Å, 2 Ba at 2.76–2.82 Å
N ×1 at 0.5327 0.4117 0.1211; neighbours 1 N at 1.10 Å, 2 Ba at 3.03–3.50 Å
N ×1 at 0.5430 0.8676 0.7070; neighbours 1 C at 1.19 Å, 3 Ba at 2.84–3.66 Å
N ×1 at 0.0350 0.9643 0.4457; neighbours 1 N at 1.10 Å
N ×1 at 0.9992 0.3541 0.7751; neighbours 1 C at 1.19 Å, 3 Ba at 2.88–3.54 Å
Volume 191.1 Å³ per formula unit, formation energy 120 kJ/mol